# Relaxed crystal structure (computed, machine-learned potential, ±0.03 eV/atom)

Ca8Mn7TiO22
Space group P1 (No. 1), 152 atoms in the conventional cell
Cell: a = 10.624 Å, b = 10.695 Å, c = 15.194 Å, α = 89.83 °, β = 89.72 °, γ = 89.58 °
Ca: neighbours 6 to 12 O at 2.20–3.14 Å
Ti: neighbours 4 to 6 O at 1.77–2.66 Å
Mn: neighbours 4 to 6 O at 1.80–2.39 Å
O: neighbours 0 to 2 Mn at 1.80–2.39 Å, 2 to 4 Ca at 2.20–3.14 Å, 0 to 2 Ti at 1.77–2.66 Å
Volume 431.6 Å³ per formula unit, formation energy -2.660 eV/atom